# Crystal structures (calculated, ±0.03 eV/atom)

### Sr5W3O14
Space group Aea2 (No. 41), 88 atoms in the conventional cell
Cell: a = 10.803 Å, b = 10.691 Å, c = 10.768 Å
Sr ×4 at 0.0000 0.5000 0.4967
Sr ×8 at 0.7226 0.7505 0.0002
Sr ×8 at 0.7588 0.4856 0.7581
W ×4 at 0.5000 0.5000 0.5171
W ×8 at 0.4977 0.7409 0.2578
O ×8 at 0.8356 0.5464 0.9895
O ×8 at 0.9534 0.3782 0.8738
O ×8 at 0.6261 0.3182 0.8484
O ×8 at 0.8911 0.6375 0.3293
O ×8 at 0.1095 0.3605 0.6644
O ×8 at 0.3761 0.6807 0.1458
O ×8 at 0.5465 0.3786 0.6259
Volume 310.9 Å³ per formula unit, formation energy -2.869 eV/atom

### Sr2YWO6
Space group Fm-3m (No. 225), 40 atoms in the conventional cell
Cell: a = 8.255 Å
Sr ×8 at 0.7500 0.2500 0.2500
Y ×4 at 0.5000 0.0000 0.5000
W ×4 at 0.0000 0.5000 0.0000
O ×24 at 0.2359 0.0000 0.5000
Volume 140.6 Å³ per formula unit, formation energy -3.086 eV/atom
Same arrangement of atoms: Na2LiAlH6, K2AgScI6, Cs2AgSbI6, K2TlScBr6

### Sr2ZnWO6
Space group I4/m (No. 87), 20 atoms in the conventional cell
Cell: a = 5.551 Å, c = 8.010 Å
Sr ×4 at 0.5000 0.0000 0.2500
Zn ×2 at 0.0000 0.0000 0.5000
W ×2 at 0.5000 0.5000 0.5000
O ×8 at 0.7181 0.8030 0.0000
O ×4 at 0.0000 0.0000 0.2391
Volume 123.4 Å³ per formula unit, formation energy -2.751 eV/atom
Same arrangement of atoms: Sr2CoOsO6, Ba2CuUO6, Sr2ZrTiO6, Sr2NiWO6

### Sr2ZnWO6
Space group P2_1/c (No. 14), 20 atoms in the conventional cell
Cell: a = 5.604 Å, b = 5.585 Å, c = 9.677 Å, β = 125.34 °
Sr ×4 at 0.2476 0.9820 0.7505
Zn ×2 at 0.5000 0.0000 0.5000
W ×2 at 0.0000 0.5000 0.5000
O ×4 at 0.8137 0.2358 0.5276
O ×4 at 0.7648 0.7156 0.5271
O ×4 at 0.2920 0.5065 0.7392
Volume 123.5 Å³ per formula unit, formation energy -2.752 eV/atom

### SrYbO3
Space group Pm-3m (No. 221), 5 atoms in the conventional cell
Cell: a = 4.213 Å
Sr ×1 at 0.5000 0.5000 0.5000
Yb ×1 at 0.0000 0.0000 0.0000
O ×3 at 0.0000 0.0000 0.5000
Volume 74.8 Å³ per formula unit, formation energy -2.775 eV/atom
Same arrangement of atoms: CaRhO3, TlBaO3, BePrO3, KAlH3

### SrZnO2
Space group Pnma (No. 62), 16 atoms in the conventional cell
Cell: a = 5.804 Å, b = 3.324 Å, c = 11.280 Å
Sr ×4 at 0.8160 0.2500 0.8680
Zn ×4 at 0.3020 0.7500 0.8702
O ×4 at 0.7400 0.2500 0.5396
O ×4 at 0.9431 0.2500 0.2583
Volume 54.4 Å³ per formula unit, formation energy -2.454 eV/atom

### SrZnO5
Space group C2 (No. 5), 28 atoms in the conventional cell
Cell: a = 10.512 Å, b = 4.795 Å, c = 8.668 Å, β = 123.94 °
Sr ×4 at 0.1285 0.5017 0.2699
Zn ×4 at 0.1534 0.0578 0.9742
O ×4 at 0.3829 0.1191 0.3518
O ×4 at 0.6187 0.8627 0.6474
O ×4 at 0.8711 0.0028 0.6224
O ×4 at 0.8360 0.4630 0.9909
O ×4 at 0.9303 0.9935 0.8262
Volume 90.6 Å³ per formula unit, formation energy -1.241 eV/atom

### SrZnO3
Space group Pm-3m (No. 221), 5 atoms in the conventional cell
Cell: a = 3.923 Å
Sr ×1 at 0.0000 0.0000 0.0000
Zn ×1 at 0.5000 0.5000 0.5000
O ×3 at 0.5000 0.5000 0.0000
Volume 60.4 Å³ per formula unit, formation energy -1.596 eV/atom
Same arrangement of atoms: SrAlO3, LiLaO3, SmSiO3, KCaF3


# Crystal structures (±0.03 eV per atom)

Sr3Zr2O7
Space group I4/mmm (No. 139), 24 atoms in the conventional cell
Cell: a = 4.119 Å, c = 20.872 Å
Sr ×2 at 0.5000 0.5000 0.0000; neighbours 12 O at 2.90 Å
Sr ×4 at 0.5000 0.5000 0.1862; neighbours 9 O at 2.39–2.93 Å
Zr ×4 at 0.5000 0.5000 0.4000; neighbours 6 O at 2.06–2.09 Å
O ×8 at 0.5000 0.0000 0.4019; neighbours 2 Zr at 2.06 Å, 4 Sr at 2.76–2.90 Å
O ×4 at 0.5000 0.5000 0.3008; neighbours 1 Zr at 2.07 Å, 5 Sr at 2.39–2.93 Å
O ×2 at 0.5000 0.5000 0.5000; neighbours 2 Zr at 2.09 Å, 4 Sr at 2.91 Å
Volume 177.1 Å³ per formula unit, formation energy -42.36 eV per formula unit
Same arrangement of atoms: K3Zn2F7, Sr3Mo2O7, Sr3Mn2O7, Rb3Ca2Cl7

Sr4Zr3O10
Space group Pbca (No. 61), 68 atoms in the conventional cell
Cell: a = 5.791 Å, b = 5.802 Å, c = 29.018 Å
Sr ×8 at 0.5095 0.5279 0.7941; neighbours 9 O at 2.43–3.32 Å
Sr ×8 at 0.9959 0.9711 0.9300; neighbours 10 O at 2.52–3.29 Å
Zr ×8 at 0.5012 0.5009 0.6416; neighbours 6 O at 2.08–2.11 Å
Zr ×4 at 0.5000 0.5000 0.5000; neighbours 6 O at 2.09 Å
O ×8 at 0.5706 0.5174 0.5704; neighbours 2 Zr at 2.09–2.11 Å, 4 Sr at 2.52–3.29 Å
O ×8 at 0.7139 0.7134 0.8688; neighbours 2 Zr at 2.09 Å, 4 Sr at 2.57–3.26 Å
O ×8 at 0.7126 0.7125 0.9896; neighbours 2 Zr at 2.09 Å, 3 Sr at 2.53–2.86 Å
O ×8 at 0.7132 0.7866 0.6503; neighbours 2 Zr at 2.08 Å, 3 Sr at 2.50–2.86 Å
O ×8 at 0.5618 0.9808 0.7880; neighbours 1 Zr at 2.08 Å, 5 Sr at 2.43–3.32 Å
Volume 243.7 Å³ per formula unit, formation energy -61.06 eV per formula unit

SrZrO3
Space group Pm-3m (No. 221), 5 atoms in the conventional cell
Cell: a = 4.128 Å
Sr ×1 at 0.5000 0.5000 0.5000; neighbours 12 O at 2.92 Å
Zr ×1 at 0.0000 0.0000 0.0000; neighbours 6 O at 2.06 Å
O ×3 at 0.0000 0.5000 0.0000; neighbours 2 Zr at 2.06 Å, 4 Sr at 2.92 Å
Volume 70.3 Å³ per formula unit, formation energy -18.08 eV per formula unit
Same arrangement of atoms: RbNpO3, CsSnCl3, BaReO3, YCrO3

SrZrO3
Space group Cmcm (No. 63), 40 atoms in the conventional cell
Cell: a = 8.137 Å, b = 8.226 Å, c = 8.206 Å
Sr ×4 at 0.5000 0.5118 0.7500; neighbours 12 O at 2.49–3.26 Å
Sr ×4 at 0.5000 0.0066 0.7500; neighbours 10 O at 2.66–3.11 Å
Zr ×8 at 0.7500 0.2500 0.0000; neighbours 6 O at 2.08 Å
O ×8 at 0.7042 0.7452 0.7500; neighbours 2 Zr at 2.09 Å, 4 Sr at 2.54–3.26 Å
O ×8 at 0.5000 0.2889 0.5438; neighbours 2 Zr at 2.09 Å, 3 Sr at 2.49–2.92 Å
O ×8 at 0.2919 0.0000 0.0000; neighbours 2 Zr at 2.08 Å, 4 Sr at 2.66–3.14 Å
Volume 68.7 Å³ per formula unit, formation energy -18.31 eV per formula unit

Sr2ZrO4
Space group I4/mmm (No. 139), 14 atoms in the conventional cell
Cell: a = 4.100 Å, c = 12.717 Å
Sr ×4 at 0.5000 0.5000 0.8530; neighbours 9 O at 2.39–2.91 Å
Zr ×2 at 0.5000 0.5000 0.5000; neighbours 6 O at 2.05–2.10 Å
O ×4 at 0.5000 0.5000 0.6651; neighbours 1 Zr at 2.10 Å, 5 Sr at 2.39–2.91 Å
O ×4 at 0.0000 0.5000 0.0000; neighbours 2 Zr at 2.05 Å, 4 Sr at 2.77 Å
Volume 106.9 Å³ per formula unit, formation energy -24.23 eV per formula unit
Same arrangement of atoms: Rb2CuCl4, Ba2ZrO4, K2MgF4, NiNd2O4

SrZrO3
Space group Pm (No. 6), 5 atoms in the conventional cell
Cell: a = 4.123 Å, b = 4.123 Å, c = 4.147 Å, β = 90.08 °
Sr ×1 at 0.5954 0.5000 0.6379; neighbours 12 O at 2.74–3.12 Å
Zr ×1 at 0.0991 0.0000 0.1082; neighbours 6 O at 2.02–2.12 Å
O ×1 at 0.1024 0.0000 0.5963; neighbours 2 Zr at 2.02–2.12 Å, 4 Sr at 2.90–2.94 Å
O ×1 at 0.6005 0.0000 0.0787; neighbours 2 Zr at 2.06 Å, 4 Sr at 2.76–3.10 Å
O ×1 at 0.1026 0.5000 0.0788; neighbours 2 Zr at 2.07 Å, 4 Sr at 2.74–3.12 Å
Volume 70.5 Å³ per formula unit, formation energy -18.09 eV per formula unit

SrZrO3
Space group Imma (No. 74), 20 atoms in the conventional cell
Cell: a = 5.798 Å, b = 8.143 Å, c = 5.818 Å
Sr ×4 at 0.0000 0.2500 0.9897; neighbours 12 O at 2.49–3.32 Å
Zr ×4 at 0.0000 0.0000 0.5000; neighbours 6 O at 2.09 Å
O ×4 at 0.5000 0.7500 0.9183; neighbours 2 Zr at 2.09 Å, 4 Sr at 2.49–3.32 Å
O ×8 at 0.7500 0.9552 0.2500; neighbours 2 Zr at 2.09 Å, 4 Sr at 2.61–3.19 Å
Volume 68.7 Å³ per formula unit, formation energy -18.32 eV per formula unit

SrZrO3
Space group P4mm (No. 99), 5 atoms in the conventional cell
Cell: a = 4.123 Å, c = 4.149 Å
Sr ×1 at 0.5000 0.5000 0.5278; neighbours 12 O at 2.75–3.11 Å
Zr ×1 at 0.0000 0.0000 0.9972; neighbours 6 O at 2.02–2.13 Å
O ×1 at 0.0000 0.0000 0.4850; neighbours 2 Zr at 2.02–2.13 Å, 4 Sr at 2.92 Å
O ×2 at 0.5000 0.0000 0.9670; neighbours 2 Zr at 2.07 Å, 4 Sr at 2.75–3.11 Å
Volume 70.5 Å³ per formula unit, formation energy -18.09 eV per formula unit
Same arrangement of atoms: RbCaCl3, KAgBr3, CsTlCl3, CsTlBr3